Relaxed crystal structure (computed, ±1.2 kcal/mol per atom)

### Ce15B8N25
Space group P-1 (No. 2), 96 atoms in the conventional cell
Cell: a = 10.989 Å, b = 11.063 Å, c = 11.279 Å, α = 77.02 °, β = 80.81 °, γ = 80.10 °
Ce ×2 at 0.5901 0.4264 0.3107
Ce ×2 at 0.4227 0.9098 0.1491
Ce ×2 at 0.2007 0.0760 0.9039
Ce ×2 at 0.7147 0.4038 0.5909
Ce ×2 at 0.4012 0.9320 0.6356
Ce ×2 at 0.5765 0.7060 0.4000
Ce ×2 at 0.4464 0.2784 0.1297
Ce ×2 at 0.9277 0.6468 0.3957
Ce ×2 at 0.1185 0.3961 0.2681
Ce ×2 at 0.7580 0.8997 0.6231
Ce ×2 at 0.1080 0.8434 0.5711
Ce ×2 at 0.3318 0.5954 0.0975
Ce ×2 at 0.0787 0.8822 0.2084
Ce ×2 at 0.0960 0.7912 0.9157
Ce ×2 at 0.8409 0.5676 0.0928
B ×2 at 0.3539 0.2984 0.3634
B ×2 at 0.9395 0.3569 0.8437
B ×2 at 0.3435 0.8546 0.4166
B ×2 at 0.4321 0.3431 0.8677
B ×2 at 0.7758 0.7811 0.8748
B ×2 at 0.6644 0.1548 0.0476
B ×2 at 0.1578 0.0874 0.6223
B ×2 at 0.8571 0.4343 0.3451
N ×2 at 0.5956 0.5559 0.0658
N ×2 at 0.7577 0.5413 0.3333
N ×2 at 0.3237 0.7404 0.8951
N ×2 at 0.0526 0.2656 0.8575
N ×2 at 0.5748 0.0672 0.0963
N ×2 at 0.1734 0.9891 0.7314
N ×2 at 0.6496 0.5832 0.7222
N ×2 at 0.2503 0.2843 0.4679
N ×2 at 0.7624 0.1212 0.6569
N ×2 at 0.2612 0.1732 0.5766
N ×2 at 0.9424 0.8949 0.4506
N ×2 at 0.3550 0.2332 0.9041
N ×2 at 0.0083 0.7403 0.7577
N ×2 at 0.2490 0.8435 0.0613
N ×2 at 0.1304 0.6321 0.2614
N ×2 at 0.8861 0.3630 0.2434
N ×2 at 0.1039 0.5597 0.0673
N ×2 at 0.7148 0.7812 0.9839
N ×2 at 0.3789 0.7477 0.7738
N ×2 at 0.6586 0.2511 0.4815
N ×1 at 0.0000 0.0000 0.0000
N ×2 at 0.2273 0.9906 0.2418
N ×2 at 0.4696 0.6712 0.2339
N ×2 at 0.5616 0.0619 0.6132
N ×2 at 0.0660 0.5954 0.5547
N ×1 at 0.5000 0.5000 0.5000
Volume 652.9 Å³ per formula unit, formation energy -1268 kcal/mol


Relaxed crystal structures (±5 kJ/mol per atom)

Ca4Mn2Al2O11
Space group Fmmm (No. 69), 152 atoms in the conventional cell
Cell: a = 7.421 Å, b = 7.593 Å, c = 29.156 Å
Ca ×16 at 0.0000 0.7527 0.1931
Ca ×16 at 0.5000 0.7786 0.4291
Mn ×16 at 0.2422 0.5000 0.1246
Al ×8 at 0.2500 0.5000 0.2500
Al ×8 at 0.1761 0.5000 0.0000
O ×16 at 0.7888 0.5000 0.4475
O ×16 at 0.2012 0.5000 0.1842
O ×8 at 0.0000 0.5000 0.2589
O ×8 at 0.7500 0.7500 0.2500
O ×8 at 0.0000 0.5000 0.1075
O ×16 at 0.7500 0.7500 0.3787
O ×8 at 0.5000 0.5000 0.1319
O ×8 at 0.5000 0.6643 0.5000
Volume 205.4 Å³ per formula unit, formation energy -5374 kJ/mol

---

MgCrGaO4
Space group Pm (No. 6), 7 atoms in the conventional cell
Cell: a = 5.067 Å, b = 2.855 Å, c = 5.197 Å, β = 101.63 °
Mg ×1 at 0.9675 0.0000 0.4656
Cr ×1 at 0.4951 0.0000 0.5320
Ga ×1 at 0.0728 0.5000 0.9614
O ×1 at 0.1995 0.0000 0.2058
O ×1 at 0.2611 0.5000 0.6659
O ×1 at 0.8319 0.0000 0.8131
O ×1 at 0.6831 0.5000 0.3834
Volume 73.7 Å³ per formula unit, formation energy -1584 kJ/mol

---

K3SmF6
Space group I4/mmm (No. 139), 20 atoms in the conventional cell
Cell: a = 7.086 Å, c = 9.200 Å
K ×4 at 0.0000 0.5000 0.2500
K ×2 at 0.5000 0.5000 0.0000
Sm ×2 at 0.0000 0.0000 0.0000
F ×8 at 0.8124 0.5000 0.5000
F ×4 at 0.5000 0.5000 0.7427
Volume 231.0 Å³ per formula unit, formation energy -3255 kJ/mol
Same arrangement of atoms: K3EuF6, K3TbF6, K3UF6, K3HoF6

---

Y7Cu3Te12
Space group P1 (No. 1), 22 atoms in the conventional cell
Cell: a = 7.435 Å, b = 7.439 Å, c = 14.079 Å, α = 95.00 °, β = 95.04 °, γ = 119.98 °
Y ×1 at 0.5756 0.5817 0.7457
Y ×1 at 0.3314 0.6634 0.9970
Y ×1 at 0.0908 0.7595 0.2518
Y ×1 at 0.2456 0.9059 0.7462
Y ×1 at 0.7475 0.0752 0.2518
Y ×1 at 0.9207 0.2571 0.7463
Y ×1 at 0.4172 0.4181 0.2518
Cu ×1 at 0.8587 0.5256 0.5762
Cu ×1 at 0.8118 0.8119 0.4306
Cu ×1 at 0.4766 0.1427 0.4306
Te ×1 at 0.1287 0.1369 0.3830
Te ×1 at 0.2905 0.2875 0.8757
Te ×1 at 0.8033 0.4603 0.3800
Te ×1 at 0.9531 0.6250 0.8766
Te ×1 at 0.4537 0.7862 0.3841
Te ×1 at 0.6274 0.9611 0.8759
Te ×1 at 0.3792 0.0455 0.1233
Te ×1 at 0.5331 0.2010 0.6206
Te ×1 at 0.0401 0.3760 0.1252
Te ×1 at 0.2096 0.5382 0.6158
Te ×1 at 0.7098 0.7054 0.1234
Te ×1 at 0.8730 0.8798 0.6206
Volume 664.2 Å³ per formula unit, formation energy -2902 kJ/mol

---

Na4U3Te5O21
Space group P1 (No. 1), 132 atoms in the conventional cell
Cell: a = 14.514 Å, b = 14.577 Å, c = 14.585 Å, α = 109.69 °, β = 109.46 °, γ = 108.96 °
Na: neighbours 3 to 6 O at 2.22–2.94 Å
U: neighbours 7 O at 1.79–2.52 Å
Te: neighbours 3 O at 1.85–1.90 Å
O: neighbours 0 to 1 Te at 1.85–1.90 Å, 0 to 2 Na at 2.22–2.94 Å, 1 U at 1.79–2.52 Å
Volume 596.0 Å³ per formula unit, formation energy -6801 kJ/mol

---

Ag3AuTe2
Space group I4_132 (No. 214), 48 atoms in the conventional cell
Cell: a = 10.290 Å
Ag ×24 at 0.2500 0.1081 0.5000
Te ×16 at 0.7276 0.2276 0.2724
Au ×8 at 0.6250 0.6250 0.6250
Volume 136.2 Å³ per formula unit, formation energy -51 kJ/mol

---

MgMn3O7
Space group Pnma (No. 62), 44 atoms in the conventional cell
Cell: a = 9.137 Å, b = 10.202 Å, c = 5.372 Å
Mg ×4 at 0.0439 0.7500 0.8704
Mn ×8 at 0.7056 0.4797 0.2323
Mn ×4 at 0.7647 0.7500 0.2236
O ×8 at 0.2885 0.3782 0.5312
O ×8 at 0.2819 0.3814 0.0045
O ×4 at 0.4491 0.7500 0.2910
O ×8 at 0.0364 0.0834 0.2660
Volume 125.2 Å³ per formula unit, formation energy -1875 kJ/mol

---

W4Ni2C
Space group Fd-3m (No. 227), 112 atoms in the conventional cell, origin choice 2
Cell: a = 11.239 Å
Ni ×32 at 0.2086 0.2086 0.2086
W ×48 at 0.4335 0.6250 0.6250
W ×16 at 0.5000 0.0000 0.5000
C ×16 at 0.5000 0.5000 0.5000
Volume 88.7 Å³ per formula unit, formation energy -60 kJ/mol
Same arrangement of atoms: W4Co2C